Crystal structures (calculated, from a machine-learned potential, ±0.05 eV per atom)

### MoWTe2S2
Space group P-3m1 (No. 164), 12 atoms in the conventional cell
Cell: a = 3.326 Å, c = 36.631 Å
Te ×2 at 0.3333 0.6667 0.4534; neighbours 3 W at 2.69 Å
Te ×2 at 0.6667 0.3333 0.6494; neighbours 3 W at 2.69 Å
Mo ×2 at 0.3333 0.6667 0.2229; neighbours 6 S at 2.44 Å
W ×2 at 0.3333 0.6667 0.5980; neighbours 6 Te at 2.69 Å, 6 W at 3.33 Å
S ×2 at 0.3333 0.6667 0.8182; neighbours 3 Mo at 2.44 Å
S ×2 at 0.6667 0.3333 0.2642; neighbours 3 Mo at 2.44 Å
Volume 175.5 Å³ per formula unit, formation energy -2.67 eV per formula unit
Same arrangement of atoms: MoWTe2Se2

### Fe12N5
Space group P-31m (No. 162), 34 atoms in the conventional cell
Cell: a = 9.392 Å, c = 4.331 Å
Fe ×12 at 0.4931 0.6660 0.7478; neighbours 2 N at 1.89–1.92 Å, 6 Fe at 2.61–2.66 Å
Fe ×6 at 0.1661 0.1661 0.2466; neighbours 3 N at 1.91–1.95 Å, 2 Fe at 2.64 Å
Fe ×6 at 0.6642 0.0000 0.7518; neighbours 3 N at 1.89–1.91 Å
N ×6 at 0.3425 0.1713 0.0000; neighbours 6 Fe at 1.89–1.95 Å
N ×3 at 0.0000 0.5000 0.5000; neighbours 6 Fe at 1.89–1.92 Å
N ×1 at 0.0000 0.0000 0.5000; neighbours 6 Fe at 1.91 Å
Volume 165.4 Å³ per formula unit, formation energy 0.32 eV per formula unit

### Fe5Si3O12
Space group Pnma (No. 62), 80 atoms in the conventional cell
Cell: a = 10.218 Å, b = 17.498 Å, c = 4.805 Å
Fe ×8 at 0.7305 0.5801 0.9968; neighbours 6 O at 1.95–2.12 Å
Fe ×4 at 0.7853 0.7500 0.4842; neighbours 6 O at 2.05–2.25 Å
Fe ×8 at 0.5091 0.6593 0.5040; neighbours 6 O at 2.03–2.21 Å
Si ×4 at 0.6029 0.7500 0.9340; neighbours 4 O at 1.62–1.64 Å
Si ×8 at 0.4071 0.5810 0.0633; neighbours 4 O at 1.61–1.66 Å
O ×4 at 0.5976 0.7500 0.2712; neighbours 1 Si at 1.62 Å, 3 Fe at 2.14–2.17 Å
O ×8 at 0.8968 0.5869 0.7695; neighbours 1 Si at 1.61 Å, 2 Fe at 2.02 Å
O ×8 at 0.0571 0.5856 0.3244; neighbours 1 Si at 1.63 Å, 2 Fe at 1.97–2.10 Å
O ×8 at 0.8217 0.5120 0.2979; neighbours 1 Si at 1.63 Å, 2 Fe at 1.95–2.09 Å
O ×8 at 0.8358 0.6529 0.2708; neighbours 1 Si at 1.66 Å, 3 Fe at 2.05–2.21 Å
O ×8 at 0.6747 0.6761 0.7879; neighbours 1 Si at 1.64 Å, 3 Fe at 2.04–2.25 Å
O ×4 at 0.5422 0.2500 0.2093; neighbours 1 Si at 1.63 Å, 3 Fe at 2.07–2.17 Å
Volume 214.8 Å³ per formula unit, formation energy -45.63 eV per formula unit

### SrFe2O4
Space group P2_1/c (No. 14), 56 atoms in the conventional cell
Cell: a = 8.042 Å, b = 10.854 Å, c = 12.008 Å, β = 130.64 °
Sr ×4 at 0.7739 0.3929 0.2663; neighbours 8 O at 2.41–3.35 Å
Sr ×4 at 0.7915 0.8447 0.2955; neighbours 7 O at 2.48–2.81 Å
Fe ×4 at 0.8373 0.6133 0.0933; neighbours 4 O at 1.85–1.87 Å
Fe ×4 at 0.7464 0.3865 0.5694; neighbours 4 O at 1.84–1.91 Å
Fe ×4 at 0.3928 0.6363 0.0921; neighbours 4 O at 1.86–1.89 Å
Fe ×4 at 0.6563 0.6383 0.4322; neighbours 4 O at 1.83–1.89 Å
O ×4 at 0.7541 0.4800 0.4423; neighbours 2 Fe at 1.86 Å, 2 Sr at 2.41–3.35 Å
O ×4 at 0.6934 0.5249 0.9188; neighbours 2 Fe at 1.86 Å, 2 Sr at 2.52–3.00 Å
O ×4 at 0.8231 0.2164 0.5892; neighbours 2 Fe at 1.89–1.91 Å, 2 Sr at 2.52–2.68 Å
O ×4 at 0.9046 0.7592 0.0467; neighbours 2 Fe at 1.87 Å, 2 Sr at 2.50–2.76 Å
O ×4 at 0.0794 0.5291 0.2520; neighbours 2 Fe at 1.85–1.87 Å, 2 Sr at 2.49–2.97 Å
O ×4 at 0.4653 0.7238 0.2527; neighbours 2 Fe at 1.87–1.89 Å, 2 Sr at 2.56–2.67 Å
O ×4 at 0.5453 0.8656 0.0250; neighbours 2 Fe at 1.83 Å, 1 Sr at 2.48 Å
O ×4 at 0.6715 0.8836 0.6514; neighbours 2 Fe at 1.86 Å, 2 Sr at 2.64–2.81 Å
Volume 99.4 Å³ per formula unit, formation energy -15.10 eV per formula unit

### Li2MnV2P3O12
Space group C2 (No. 5), 80 atoms in the conventional cell
Cell: a = 14.550 Å, b = 8.761 Å, c = 8.430 Å, β = 122.21 °
Li ×2 at 0.5000 0.3636 0.0000; neighbours 4 O at 2.09 Å
Li ×2 at 0.5000 0.6521 0.5000; neighbours 4 O at 2.01–2.17 Å
Li ×4 at 0.6856 0.0415 0.9252; neighbours 3 O at 1.96–2.12 Å
Mn ×4 at 0.2554 0.7546 0.2675; neighbours 6 O at 2.13–2.29 Å
V ×4 at 0.6039 0.2504 0.3912; neighbours 6 O at 1.92–2.04 Å
V ×4 at 0.5986 0.7472 0.8872; neighbours 6 O at 2.05–2.16 Å
P ×4 at 0.1491 0.1016 0.3143; neighbours 4 O at 1.50–1.56 Å
P ×2 at 0.5000 0.0577 0.0000; neighbours 4 O at 1.51–1.56 Å
P ×2 at 0.5000 0.9620 0.5000; neighbours 4 O at 1.51–1.55 Å
P ×4 at 0.1442 0.8915 0.8034; neighbours 4 O at 1.50–1.56 Å
O ×4 at 0.3589 0.3246 0.3631; neighbours 1 P at 1.50 Å, 1 V at 1.95 Å
O ×4 at 0.4515 0.0585 0.5851; neighbours 1 P at 1.51 Å, 1 V at 1.92 Å
O ×4 at 0.1651 0.9245 0.3248; neighbours 1 P at 1.56 Å, 1 V at 1.99 Å, 1 Mn at 2.20 Å
O ×4 at 0.5394 0.3554 0.7956; neighbours 1 P at 1.52 Å, 1 V at 2.04 Å, 1 Li at 2.09 Å
O ×4 at 0.5486 0.6456 0.3174; neighbours 1 P at 1.53 Å, 1 Li at 2.01 Å, 1 V at 2.10 Å
O ×4 at 0.2456 0.1682 0.4973; neighbours 1 P at 1.54 Å, 1 V at 2.00 Å, 1 Mn at 2.13 Å
O ×4 at 0.4139 0.1696 0.8494; neighbours 1 P at 1.56 Å, 1 V at 2.03 Å, 1 Li at 2.09 Å, 1 Mn at 2.24 Å
O ×4 at 0.4099 0.8556 0.3501; neighbours 1 P at 1.55 Å, 1 Mn at 2.16 Å, 1 V at 2.16 Å, 1 Li at 2.17 Å
O ×4 at 0.3552 0.6486 0.8608; neighbours 1 P at 1.50 Å, 1 V at 2.05 Å
O ×4 at 0.4363 0.9649 0.0602; neighbours 1 P at 1.51 Å, 1 Li at 1.96 Å, 1 V at 2.08 Å
O ×4 at 0.1686 0.0654 0.8131; neighbours 1 P at 1.56 Å, 1 Li at 2.10 Å, 1 V at 2.15 Å, 1 Mn at 2.29 Å
O ×4 at 0.2370 0.8260 0.9939; neighbours 1 P at 1.56 Å, 1 Li at 2.12 Å, 1 V at 2.16 Å, 1 Mn at 2.26 Å
Volume 227.3 Å³ per formula unit, formation energy -50.45 eV per formula unit

### Ba2MgCu3SmO7
Space group P1 (No. 1), 14 atoms in the conventional cell
Cell: a = 3.850 Å, b = 3.971 Å, c = 12.744 Å, α = 85.15 °, β = 88.09 °, γ = 88.95 °
Ba ×1 at 0.0030 0.5991 0.2109; neighbours 9 O at 2.65–3.01 Å
Ba ×1 at 0.9379 0.4298 0.7783; neighbours 8 O at 2.46–3.34 Å
Sm ×1 at 0.9743 0.5191 0.4927; neighbours 8 O at 2.38–2.54 Å
Mg ×1 at 0.5320 0.2324 0.0281; neighbours 4 O at 1.96–2.18 Å
Cu ×1 at 0.4883 0.0549 0.3577; neighbours 5 O at 1.96–2.27 Å
Cu ×1 at 0.4607 0.9845 0.6197; neighbours 4 O at 1.92–1.99 Å
Cu ×1 at 0.2117 0.7793 0.9455; neighbours 2 O at 1.79 Å
O ×1 at 0.5070 0.0880 0.1792; neighbours 1 Mg at 1.96 Å, 1 Cu at 2.27 Å, 4 Ba at 2.71–2.87 Å
O ×1 at 0.4859 0.0754 0.8695; neighbours 1 Cu at 1.79 Å, 1 Mg at 2.18 Å, 3 Ba at 2.46–3.34 Å
O ×1 at 0.4858 0.5475 0.3830; neighbours 2 Cu at 2.01 Å, 2 Sm at 2.38 Å, 2 Ba at 2.91 Å
O ×1 at 0.4611 0.4865 0.6140; neighbours 2 Cu at 1.99 Å, 2 Sm at 2.46 Å, 2 Ba at 2.82–2.86 Å
O ×1 at 0.9850 0.0477 0.3885; neighbours 2 Cu at 1.96 Å, 2 Sm at 2.38 Å, 2 Ba at 2.99–3.01 Å
O ×1 at 0.9612 0.9849 0.6176; neighbours 2 Cu at 1.92 Å, 2 Sm at 2.54 Å, 2 Ba at 2.81–2.88 Å
O ×1 at 0.0061 0.4208 0.0152; neighbours 1 Cu at 1.80 Å, 2 Mg at 1.98–2.15 Å, 2 Ba at 2.65–3.04 Å
Volume 194.0 Å³ per formula unit, formation energy -30.62 eV per formula unit

### ScTiO3
Space group P-1 (No. 2), 10 atoms in the conventional cell
Cell: a = 5.210 Å, b = 5.220 Å, c = 5.536 Å, α = 116.13 °, β = 91.81 °, γ = 119.73 °
Sc ×2 at 0.6456 0.2892 0.9317; neighbours 6 O at 2.03–2.20 Å
Ti ×2 at 0.8596 0.7159 0.5484; neighbours 6 O at 1.95–2.21 Å, 1 Ti at 2.89 Å
O ×2 at 0.2378 0.8002 0.7413; neighbours 2 Ti at 1.95–2.21 Å, 2 Sc at 2.06–2.20 Å
O ×2 at 0.9524 0.2011 0.7583; neighbours 2 Sc at 2.03–2.15 Å, 2 Ti at 2.04–2.09 Å
O ×2 at 0.5425 0.5026 0.7429; neighbours 2 Ti at 2.02–2.12 Å, 2 Sc at 2.05–2.20 Å
Volume 55.6 Å³ per formula unit, formation energy -17.56 eV per formula unit

### FeOF
Space group Pm (No. 6), 24 atoms in the conventional cell
Cell: a = 9.240 Å, b = 3.027 Å, c = 9.280 Å, β = 90.36 °
Fe ×1 at 0.9794 0.5000 0.0021; neighbours 3 O at 1.89–1.91 Å, 3 F at 2.08 Å
Fe ×1 at 0.9914 0.5000 0.4913; neighbours 1 O at 1.82 Å, 5 F at 1.98 Å
Fe ×1 at 0.7460 0.0000 0.7765; neighbours 3 O at 1.82–1.90 Å, 3 F at 2.12–2.22 Å
Fe ×1 at 0.7674 0.0000 0.2521; neighbours 3 O at 1.88–1.94 Å, 3 F at 2.03–2.07 Å
Fe ×1 at 0.4791 0.5000 0.5035; neighbours 3 O at 1.89 Å, 3 F at 2.09–2.12 Å
Fe ×1 at 0.4916 0.5000 0.9901; neighbours 5 O at 1.93–1.97 Å, 1 F at 2.16 Å
Fe ×1 at 0.2690 0.0000 0.7544; neighbours 3 O at 1.86–1.90 Å, 3 F at 2.10–2.16 Å
Fe ×1 at 0.2806 0.0000 0.2428; neighbours 3 O at 1.81–1.90 Å, 3 F at 2.12–2.25 Å
O ×1 at 0.9003 0.0000 0.0993; neighbours 3 Fe at 1.88–1.91 Å
O ×1 at 0.8532 0.5000 0.8416; neighbours 3 Fe at 1.89–1.90 Å
O ×1 at 0.8509 0.5000 0.3533; neighbours 3 Fe at 1.82–1.94 Å
O ×1 at 0.5964 0.0000 0.9027; neighbours 3 Fe at 1.82–1.97 Å
O ×1 at 0.4007 0.0000 0.5980; neighbours 3 Fe at 1.89 Å
O ×1 at 0.4061 0.0000 0.0938; neighbours 3 Fe at 1.81–1.96 Å
O ×1 at 0.3398 0.5000 0.8466; neighbours 3 Fe at 1.86–1.93 Å
O ×1 at 0.3471 0.5000 0.3477; neighbours 3 Fe at 1.89 Å
F ×1 at 0.9035 0.0000 0.5971; neighbours 3 Fe at 1.98–2.22 Å
F ×1 at 0.6575 0.5000 0.6427; neighbours 3 Fe at 2.09–2.12 Å
F ×1 at 0.6525 0.5000 0.1603; neighbours 3 Fe at 2.03–2.16 Å
F ×1 at 0.6014 0.0000 0.4013; neighbours 3 Fe at 2.07–2.12 Å
F ×1 at 0.1411 0.5000 0.6465; neighbours 3 Fe at 1.99–2.16 Å
F ×1 at 0.1486 0.5000 0.1516; neighbours 3 Fe at 2.08–2.12 Å
F ×1 at 0.0974 0.0000 0.9009; neighbours 3 Fe at 2.09 Å
F ×1 at 0.0990 0.0000 0.4037; neighbours 3 Fe at 1.99–2.25 Å
Volume 32.4 Å³ per formula unit, formation energy -6.23 eV per formula unit